## Reactions of UO3 with oxides of the alkaline earth metals (calculated, from a machine-learned potential, ±0.1 eV)

element  reaction           reaction energy per formula unit formed (eV)  change in volume (%)
Mg       MgO + UO3 → MgUO4  −0.36                                         3.2
Ca       CaO + UO3 → CaUO4  −1.50                                         −6.4
Sr       SrO + UO3 → SrUO4  −1.81                                         −6.8
Ba       BaO + UO3 → BaUO4  −2.29                                         0.5

## Reactions of UO3 with oxides of the 3d metals (±10 kJ/mol)

| element | reaction | reaction energy per formula unit formed (kJ/mol) |
| --- | --- | --- |
| Mn | MnO + UO3 -> MnUO4 | -61 |
| Co | CoO + UO3 -> CoUO4 | -40 |
| Cu | CuO + UO3 -> CuUO4 | -14 |